Polymorphs of Zn3Sn (calculated, ±0.6 kcal/mol)

A) I4/mmm, 71.8 Å³ per formula unit, energy above the lowest 3.2 kcal/mol; a = 4.149 Å, c = 8.341 Å
   Zn (0.500, 0.000, 0.750): 8 Zn at 2.93 Å, 4 Sn at 2.94 Å
   Zn (0.500, 0.500, 0.000): 4 Sn at 2.93 Å, 8 Zn at 2.94 Å
   Sn (0.000, 0.000, 0.000): 12 Zn at 2.93 Å

B) C2/m, 72.6 Å³ per formula unit, energy above the lowest 0.0 kcal/mol; a = 11.105 Å, b = 6.261 Å, c = 4.525 Å, β = 112.6 °
   Zn (0.880, 0.773, 0.736): 6 Zn at 2.67–2.87 Å, 3 Sn at 2.82–3.08 Å
   Zn (0.606, 0.500, 0.751): 7 Zn at 2.56–2.86 Å, 3 Sn at 2.81–3.15 Å
   Sn (0.859, 0.500, 0.223): 9 Zn at 2.81–3.15 Å, 1 Sn at 3.17 Å

---

Polymorphs of Zn3Ti4SnO12 (±7 meV/atom)

A) Im-3, 207.1 Å³ per formula unit, energy above the lowest 13 meV/atom; a = 7.454 Å
   Ti: 6 O at 1.96 Å
   Zn: 4 O at 2.03 Å
   Sn: 12 O at 2.66 Å
   O: 2 Ti at 1.96 Å, 1 Zn at 2.03 Å, 1 Sn at 2.66 Å

B) P1, 208.9 Å³ per formula unit, energy above the lowest 0 meV/atom; a = 6.471 Å, b = 6.475 Å, c = 6.476 Å, α = 108.9 °, β = 109.6 °, γ = 109.9 °
   Ti: 6 O at 1.81–2.19 Å
   Zn: 4 to 6 O at 2.01–2.27 Å
   Sn: 9 O at 2.27–2.91 Å
   O: 2 Ti at 1.81–2.19 Å, 1 to 2 Zn at 2.01–2.27 Å, 0 to 1 Sn at 2.27–2.91 Å

---

Polymorphs of Zn4As2O9

A) P2_1/c, 177.0 Å³ per formula unit, energy above the lowest 0 meV/atom; a = 9.723 Å, b = 8.133 Å, c = 20.164 Å, β = 117.4 °
   Zn: 4 to 5 O at 1.90–2.29 Å
   As: 4 O at 1.65–1.74 Å
   O: 0 to 1 As at 1.65–1.74 Å, 1 to 4 Zn at 1.90–2.29 Å
B) P2_1/c, 177.7 Å³ per formula unit, energy above the lowest 0 meV/atom; a = 9.785 Å, b = 8.167 Å, c = 10.390 Å, β = 121.1 °
   Zn: 4 to 6 O at 1.93–2.31 Å
   As: 4 O at 1.67–1.71 Å
   O: 0 to 1 As at 1.67–1.71 Å, 2 to 4 Zn at 1.93–2.31 Å

---

Polymorphs of Zn4Cu5Te3O18 (±19 kJ/mol)

A) C2/c, 330.4 Å³ per formula unit, relative energy 6.5 kJ/mol
   Zn: 4 to 5 O at 1.91–2.11 Å
   Cu: 6 O at 1.90–2.46 Å
   Te: 6 O at 1.89–2.00 Å
   O: 1 Te at 1.89–2.00 Å, 0 to 2 Zn at 1.91–2.11 Å, 1 to 3 Cu at 1.90–2.46 Å

B) C2/c, 331.6 Å³ per formula unit, relative energy 0.0 kJ/mol
   Zn: 4 to 5 O at 1.91–2.21 Å
   Cu: 5 to 6 O at 1.90–2.45 Å
   Te: 6 O at 1.89–1.99 Å
   O: 1 Te at 1.89–1.99 Å, 0 to 2 Zn at 1.91–2.21 Å, 0 to 3 Cu at 1.90–2.45 Å

---

Polymorphs of Zn4MnO5 (±7 meV/atom)

1) P3m1, 121.0 Å³ per formula unit, relative energy 1 meV/atom
   Mn: 4 O at 2.02–2.07 Å
   Zn: 4 O at 1.97 Å
   O: 1 to 4 Zn at 1.97 Å, 0 to 3 Mn at 2.02–2.07 Å
2) Cm, 121.0 Å³ per formula unit, relative energy 0 meV/atom
   Mn: 4 O at 2.03–2.05 Å
   Zn: 4 O at 1.96–2.00 Å
   O: 2 to 4 Zn at 1.96–2.00 Å, 0 to 2 Mn at 2.03–2.05 Å

---

Polymorphs of Zn4Ta2O9 (±2 kcal/mol)

1) P-3c1, 163.0 Å³ per formula unit, energy above the lowest 0.0 kcal/mol; a = 5.166 Å, c = 14.102 Å
   Ta: 6 O at 1.89–2.13 Å
   Zn: 6 O at 2.00–2.30 Å
   O: 2 to 3 Zn at 2.00–2.30 Å, 1 to 2 Ta at 1.89–2.13 Å
2) P-1, 173.4 Å³ per formula unit, energy above the lowest 2.0 kcal/mol; a = 8.721 Å, b = 8.774 Å, c = 10.349 Å, α = 87.0 °, β = 87.2 °, γ = 61.3 °
   Ta: 6 O at 1.88–2.21 Å
   Zn: 4 to 5 O at 1.90–2.23 Å
   O: 1 to 2 Ta at 1.88–2.21 Å, 0 to 3 Zn at 1.90–2.23 Å
3) Pbcn, 164.2 Å³ per formula unit, energy above the lowest 2.3 kcal/mol; a = 8.927 Å, b = 5.156 Å, c = 14.272 Å
   Ta: 6 O at 1.84–2.23 Å
   Zn: 6 O at 1.97–2.34 Å
   O: 2 to 4 Zn at 1.97–2.34 Å, 1 to 2 Ta at 1.84–2.23 Å
4) P2_1/c, 158.3 Å³ per formula unit, energy above the lowest 16.3 kcal/mol; a = 9.309 Å, b = 5.192 Å, c = 15.819 Å, β = 124.1 °
   Ta: 6 O at 1.88–2.13 Å
   Zn: 4 to 6 O at 1.98–2.18 Å
   O: 1 to 3 Zn at 1.98–2.18 Å, 1 to 2 Ta at 1.88–2.13 Å